# Relaxed crystal structures (calculated, ±0.03 eV/atom)

### Li6MnV3P6O24
Space group P1 (No. 1), 80 atoms in the conventional cell
Cell: a = 9.632 Å, b = 9.653 Å, c = 9.715 Å, α = 86.13 °, β = 86.24 °, γ = 86.97 °
Li: neighbours 3 to 4 O at 1.83–2.41 Å
Mn: neighbours 6 O at 1.86–2.14 Å
V: neighbours 6 O at 1.89–2.10 Å, 1 to 2 V at 2.84–2.87 Å
P: neighbours 4 O at 1.50–1.60 Å
O: neighbours 1 P at 1.50–1.60 Å, 0 to 1 Mn at 1.86–2.14 Å, 0 to 3 Li at 1.83–2.41 Å, 0 to 2 V at 1.89–2.10 Å
Volume 449.1 Å³ per formula unit, formation energy -2.571 eV/atom

### Li12Mn5V3P12O48
Space group P1 (No. 1), 80 atoms in the conventional cell
Cell: a = 8.422 Å, b = 8.524 Å, c = 12.112 Å, α = 90.32 °, β = 91.79 °, γ = 90.07 °
Li: neighbours 4 O at 1.87–2.12 Å
Mn: neighbours 6 O at 1.85–2.47 Å
V: neighbours 6 O at 1.88–2.16 Å
P: neighbours 4 O at 1.49–1.56 Å
O: neighbours 1 P at 1.49–1.56 Å, 0 to 1 Mn at 1.85–2.47 Å, 0 to 2 Li at 1.87–2.12 Å, 0 to 1 V at 1.88–2.16 Å
Volume 869.1 Å³ per formula unit, formation energy -2.543 eV/atom

### Li2MnVP4O14
Space group P1 (No. 1), 66 atoms in the conventional cell
Cell: a = 4.747 Å, b = 8.117 Å, c = 19.878 Å, α = 89.47 °, β = 83.70 °, γ = 89.83 °
Li: neighbours 4 O at 1.94–2.09 Å
Mn: neighbours 6 O at 1.88–2.15 Å
V: neighbours 6 O at 1.94–2.04 Å
P: neighbours 4 O at 1.50–1.61 Å
O: neighbours 1 to 2 P at 1.50–1.61 Å, 0 to 1 V at 1.94–2.04 Å, 0 to 1 Li at 1.94–2.09 Å, 0 to 1 Mn at 1.88–2.15 Å
Volume 253.8 Å³ per formula unit, formation energy -2.548 eV/atom

### Li6MnV3P6O24
Space group C2 (No. 5), 160 atoms in the conventional cell
Cell: a = 14.160 Å, b = 13.214 Å, c = 9.687 Å, β = 94.64 °
Li ×4 at 0.2531 0.7620 0.2822; neighbours 4 O at 2.02–2.43 Å
Li ×4 at 0.8558 0.0943 0.3805; neighbours 3 O at 1.85–1.94 Å
Li ×4 at 0.3235 0.9053 0.4615; neighbours 3 O at 1.93–2.02 Å
Li ×4 at 0.2372 0.9700 0.1684; neighbours 3 O at 1.95–1.98 Å
Li ×4 at 0.3125 0.0620 0.8206; neighbours 3 O at 1.82–2.04 Å
Li ×4 at 0.3842 0.2971 0.9805; neighbours 4 O at 1.93–2.46 Å
Mn ×4 at 0.3899 0.3640 0.2780; neighbours 6 O at 2.05–2.21 Å
V ×4 at 0.3946 0.6427 0.7808; neighbours 6 O at 1.88–2.10 Å, 1 V at 2.86 Å
V ×2 at 0.5000 0.7490 0.0000; neighbours 6 O at 1.95–1.98 Å, 2 V at 2.86 Å
V ×2 at 0.5000 0.9681 0.0000; neighbours 6 O at 1.83–2.05 Å
V ×2 at 0.5000 0.0359 0.5000; neighbours 6 O at 1.96–2.04 Å, 1 V at 2.81 Å
V ×2 at 0.5000 0.2484 0.5000; neighbours 6 O at 1.95–1.98 Å, 1 V at 2.81 Å
P ×4 at 0.1134 0.9365 0.3979; neighbours 4 O at 1.52–1.56 Å
P ×4 at 0.1112 0.0561 0.9106; neighbours 4 O at 1.51–1.59 Å
P ×4 at 0.3040 0.8537 0.9241; neighbours 4 O at 1.49–1.59 Å
P ×4 at 0.4857 0.8367 0.3009; neighbours 4 O at 1.50–1.60 Å
P ×4 at 0.3015 0.1457 0.4349; neighbours 4 O at 1.51–1.57 Å
P ×4 at 0.4843 0.1637 0.8031; neighbours 4 O at 1.51–1.57 Å
O ×4 at 0.0726 0.9509 0.8850; neighbours 1 P at 1.51 Å, 1 Mn at 2.06 Å, 1 Li at 2.46 Å
O ×4 at 0.1322 0.9593 0.5518; neighbours 1 P at 1.52 Å, 1 Li at 1.90 Å, 1 Mn at 2.12 Å
O ×4 at 0.2515 0.8662 0.7850; neighbours 1 P at 1.49 Å, 1 Mn at 2.05 Å
O ×4 at 0.0711 0.0317 0.3256; neighbours 1 P at 1.54 Å, 1 V at 1.88 Å
O ×4 at 0.2033 0.9015 0.3352; neighbours 1 P at 1.53 Å, 3 Li at 1.95–2.05 Å
O ×4 at 0.3683 0.7578 0.9224; neighbours 1 P at 1.56 Å, 2 V at 1.96–2.10 Å
O ×4 at 0.2452 0.8500 0.0472; neighbours 1 P at 1.51 Å, 2 Li at 1.96–1.98 Å
O ×4 at 0.4701 0.6375 0.1208; neighbours 1 P at 1.59 Å, 2 V at 1.95–2.07 Å
O ×4 at 0.4437 0.7495 0.6718; neighbours 1 P at 1.53 Å, 1 V at 1.93 Å
O ×4 at 0.1498 0.0634 0.0645; neighbours 1 P at 1.55 Å, 1 Li at 1.97 Å, 1 V at 1.97 Å
O ×4 at 0.3880 0.8153 0.3440; neighbours 1 P at 1.50 Å, 2 Li at 1.93–2.08 Å
O ×4 at 0.1857 0.0864 0.8147; neighbours 1 P at 1.51 Å, 2 Li at 1.82–1.94 Å
O ×4 at 0.3719 0.9493 0.9426; neighbours 1 P at 1.59 Å, 1 V at 1.87 Å, 1 Li at 2.04 Å
O ×4 at 0.4758 0.8549 0.1371; neighbours 1 P at 1.60 Å, 2 V at 1.98–2.05 Å
O ×4 at 0.2385 0.1354 0.3012; neighbours 1 P at 1.52 Å, 1 V at 1.99 Å
O ×4 at 0.2497 0.1596 0.5635; neighbours 1 P at 1.51 Å, 2 Li at 1.85–2.02 Å
O ×4 at 0.4689 0.9315 0.6326; neighbours 1 P at 1.53 Å, 1 V at 1.96 Å
O ×4 at 0.3641 0.0475 0.4465; neighbours 1 P at 1.57 Å, 1 V at 1.96 Å, 1 Li at 1.97 Å
O ×4 at 0.3851 0.1861 0.8428; neighbours 1 P at 1.52 Å, 3 Li at 1.94–2.43 Å
O ×4 at 0.4808 0.0605 0.1359; neighbours 1 P at 1.55 Å, 1 V at 1.83 Å
O ×4 at 0.3684 0.2390 0.4236; neighbours 1 P at 1.56 Å, 1 V at 1.95 Å, 1 Mn at 2.21 Å
O ×4 at 0.4783 0.1450 0.6426; neighbours 1 P at 1.57 Å, 2 V at 1.98–2.04 Å
O ×4 at 0.4440 0.2440 0.1520; neighbours 1 P at 1.51 Å, 1 Li at 1.93 Å, 1 Mn at 2.18 Å
O ×4 at 0.4639 0.3534 0.6276; neighbours 1 P at 1.56 Å, 1 V at 1.95 Å, 1 Mn at 2.20 Å
Volume 451.7 Å³ per formula unit, formation energy -2.570 eV/atom